Mg6LaFe polymorphs (computed, from a machine-learned potential, ±5 kJ/mol)

a) Amm2, 189.5 Å³ per formula unit, relative energy 7.3 kJ/mol; a = 4.869 Å, b = 6.263 Å, c = 12.431 Å
   La (0.000, 0.500, 0.203): 2 Fe at 3.16 Å, 14 Mg at 3.21–4.18 Å, 2 La at 4.87 Å
   Mg (0.500, 0.749, 0.062): 1 Fe at 2.92 Å, 8 Mg at 2.95–3.52 Å, 2 La at 3.38 Å
   Mg (0.500, 0.000, 0.308): 10 Mg at 3.17–3.52 Å, 2 Fe at 3.21 Å, 4 La at 4.18 Å
   Mg (0.000, 0.250, 0.428): 7 Mg at 2.95–3.26 Å, 2 Fe at 3.00 Å, 2 La at 3.21–3.76 Å
   Mg (0.000, 0.000, 0.144): 8 Mg at 3.07–3.17 Å, 2 La at 3.22 Å
   Fe (0.500, 0.500, 0.364): 8 Mg at 2.92–3.21 Å, 2 La at 3.16 Å
b) Amm2, 191.0 Å³ per formula unit, relative energy 0.0 kJ/mol; a = 4.960 Å, b = 5.998 Å, c = 12.837 Å
   La (0.500, 0.500, 0.196): 2 Fe at 3.12 Å, 14 Mg at 3.26–4.06 Å, 2 La at 4.96 Å
   Mg (0.500, 0.247, 0.439): 1 Fe at 2.87 Å, 8 Mg at 2.96–3.49 Å, 2 La at 3.47–3.61 Å
   Mg (0.000, 0.755, 0.076): 6 Mg at 2.94–3.13 Å, 2 Fe at 2.96 Å, 2 La at 3.29 Å
   Mg (0.000, 0.000, 0.286): 8 Mg at 3.07–3.49 Å, 2 Fe at 3.20 Å, 4 La at 4.06 Å
   Mg (0.000, 0.500, 0.361): 8 Mg at 3.08–3.15 Å, 2 La at 3.26 Å
   Fe (0.500, 0.000, 0.128): 8 Mg at 2.87–3.20 Å, 2 La at 3.12 Å


Mg6LaHf polymorphs (±7 meV/atom)

a) Cmmm, 194.3 Å³ per formula unit, relative energy 0 meV/atom; a = 9.084 Å, b = 9.255 Å, c = 4.622 Å
   La (0.000, 0.000, 0.500): 12 Mg at 3.24–3.36 Å, 4 Hf at 4.54–4.63 Å, 2 La at 4.62 Å
   Hf (0.000, 0.500, 0.500): 12 Mg at 3.15–3.24 Å, 4 La at 4.54–4.63 Å
   Mg (0.750, 0.750, 0.500): 2 La at 3.24 Å, 2 Hf at 3.24 Å, 8 Mg at 3.24–3.27 Å
   Mg (0.764, 0.500, 0.000): 8 Mg at 3.06–3.43 Å, 2 Hf at 3.15 Å, 2 La at 3.33 Å
   Mg (0.000, 0.736, 0.000): 8 Mg at 3.06–3.43 Å, 2 Hf at 3.18 Å, 2 La at 3.36 Å
b) P-6m2, 190.9 Å³ per formula unit, relative energy 0 meV/atom; a = 6.560 Å, c = 5.120 Å
   La (0.333, 0.667, 0.000): 12 Mg at 3.23–3.28 Å, 6 Hf at 4.57 Å, 2 La at 5.12 Å
   Hf (0.000, 0.000, 0.500): 12 Mg at 3.15–3.28 Å, 6 La at 4.57 Å
   Mg (0.324, 0.162, 0.000): 2 Hf at 3.15 Å, 8 Mg at 3.18–3.37 Å, 2 La at 3.28 Å
   Mg (0.986, 0.493, 0.500): 8 Mg at 3.15–3.41 Å, 2 La at 3.23 Å, 2 Hf at 3.28 Å